Relaxed crystal structures (calculated, ±1.2 kcal/mol per atom)

### V6CoRh
Space group Pm-3 (No. 200), 8 atoms in the conventional cell
Cell: a = 4.716 Å
V ×6; neighbours 10 V at 2.33–2.89 Å, 2 Co at 2.63 Å, 2 Rh at 2.64 Å
Co ×1; neighbours 12 V at 2.63 Å
Rh ×1; neighbours 12 V at 2.64 Å
Volume 104.9 Å³ per formula unit, formation energy -46 kcal/mol
Same arrangement of atoms: Nb6OsAu, Nb6GaSb, Cr6AlSi, Nb6AlSb

---

### RuCo3
Space group P6_3/mmc (No. 194), 8 atoms in the conventional cell
Cell: a = 5.081 Å, c = 4.072 Å
Co ×6; neighbours 8 Co at 2.50–2.58 Å, 4 Ru at 2.52–2.54 Å
Ru ×2; neighbours 12 Co at 2.52–2.54 Å, 6 Ru at 3.57 Å
Volume 45.5 Å³ per formula unit, formation energy 12 kcal/mol
Same arrangement of atoms: Tb3Th, PrDy3, PmTm3, Y3Th

---

### RuCo4
Space group R-3m (No. 166), 15 atoms in the conventional cell
Cell: a = 2.551 Å, c = 30.682 Å
Co ×6; neighbours 9 Co at 2.48–2.55 Å, 3 Ru at 2.59 Å
Co ×6; neighbours 12 Co at 2.48–2.55 Å
Ru ×3; neighbours 6 Ru at 2.55 Å, 6 Co at 2.59 Å
Volume 57.6 Å³ per formula unit, formation energy 14 kcal/mol
Same arrangement of atoms: Tl4Bi, Co4Ga, MoPd4, WIr4

---

### Co8RuS8
Space group Fm-3m (No. 225), 68 atoms in the conventional cell
Cell: a = 9.854 Å
Co ×32; neighbours 4 S at 2.12–2.20 Å, 3 Co at 2.48 Å
Ru ×4; neighbours 6 S at 2.35 Å
S ×8; neighbours 4 Co at 2.12 Å
S ×24; neighbours 4 Co at 2.20 Å, 1 Ru at 2.35 Å
Volume 239.2 Å³ per formula unit, formation energy -209 kcal/mol
Same arrangement of atoms: Co8FeS8

---

### Sc2RuCo
Space group Fm-3m (No. 225), 16 atoms in the conventional cell
Cell: a = 6.319 Å
Sc ×8; neighbours 4 Ru at 2.74 Å, 4 Co at 2.74 Å, 6 Sc at 3.16 Å
Co ×4; neighbours 8 Sc at 2.74 Å, 6 Ru at 3.16 Å
Ru ×4; neighbours 8 Sc at 2.74 Å, 6 Co at 3.16 Å
Volume 63.1 Å³ per formula unit, formation energy -43 kcal/mol
Same arrangement of atoms: VWRe2, Sc2TcAu, MgGdCd2, Yb2RhAg

---

### Y2Ru3Co
Space group R-3m (No. 166), 18 atoms in the conventional cell
Cell: a = 5.244 Å, c = 12.847 Å
Y ×6; neighbours 9 Ru at 3.07 Å, 3 Co at 3.08 Å, 4 Y at 3.20–3.22 Å
Co ×3; neighbours 6 Ru at 2.62 Å, 6 Y at 3.08 Å
Ru ×9; neighbours 4 Ru at 2.62 Å, 2 Co at 2.62 Å, 6 Y at 3.07 Å
Volume 102.0 Å³ per formula unit, formation energy -35 kcal/mol
Same arrangement of atoms: Nd2Al3Ga, U2FeAl3, Zr2MnFe3, Zr2Mo3Co

Relaxed crystal structure (±0.05 eV/atom)

### Zr2RuCo
Space group Fm-3m (No. 225), 16 atoms in the conventional cell
Cell: a = 6.441 Å
Zr ×8 at 0.2500 0.7500 0.2500
Co ×4 at 0.0000 0.5000 0.5000
Ru ×4 at 0.0000 0.0000 0.5000
Volume 66.8 Å³ per formula unit, formation energy -0.490 eV/atom